## Relaxed crystal structures (calculated, from a machine-learned potential, ±0.03 eV per atom)

CaPr8Se12
Space group Cc (No. 9), 84 atoms in the conventional cell
Cell: a = 12.509 Å, b = 12.512 Å, c = 14.645 Å, β = 115.27 °
Ca ×4 at 0.6043 0.1875 0.8335; neighbours 8 Se at 2.96–3.19 Å
Pr ×4 at 0.3113 0.9362 0.0001; neighbours 8 Se at 2.97–3.17 Å
Pr ×4 at 0.4373 0.3127 0.9992; neighbours 8 Se at 2.97–3.15 Å
Pr ×4 at 0.5840 0.8769 0.9168; neighbours 8 Se at 2.97–3.16 Å
Pr ×4 at 0.2517 0.1266 0.7499; neighbours 8 Se at 2.97–3.16 Å
Pr ×4 at 0.6460 0.9377 0.6672; neighbours 8 Se at 2.98–3.15 Å
Pr ×4 at 0.2694 0.8112 0.6670; neighbours 8 Se at 2.97–3.16 Å
Pr ×4 at 0.4793 0.5628 0.8331; neighbours 8 Se at 2.98–3.14 Å
Pr ×4 at 0.4168 0.3742 0.5833; neighbours 8 Se at 2.98–3.15 Å
Se ×4 at 0.3695 0.7512 0.8838; neighbours 5 Pr at 2.97–3.14 Å, 1 Ca at 3.18 Å
Se ×4 at 0.4729 0.0739 0.9511; neighbours 5 Pr at 2.97–3.15 Å, 1 Ca at 3.18 Å
Se ×4 at 0.4311 0.9975 0.7155; neighbours 5 Pr at 2.97–3.15 Å, 1 Ca at 3.18 Å
Se ×4 at 0.2245 0.1760 0.9502; neighbours 6 Pr at 2.98–3.17 Å
Se ×4 at 0.5337 0.7496 0.7165; neighbours 6 Pr at 2.98–3.16 Å
Se ×4 at 0.7674 0.0018 0.8834; neighbours 1 Ca at 2.97 Å, 5 Pr at 2.98–3.15 Å
Se ×4 at 0.1426 0.9280 0.7826; neighbours 5 Pr at 2.97–3.15 Å, 1 Ca at 3.19 Å
Se ×4 at 0.3936 0.3259 0.7835; neighbours 5 Pr at 2.97–3.15 Å, 1 Ca at 2.97 Å
Se ×4 at 0.6987 0.7513 0.5496; neighbours 1 Ca at 2.97 Å, 5 Pr at 2.98–3.13 Å
Se ×4 at 0.8084 0.0752 0.6163; neighbours 6 Pr at 2.98–3.14 Å
Se ×4 at 0.5578 0.1740 0.6179; neighbours 1 Ca at 2.96 Å, 5 Pr at 2.97–3.16 Å
Se ×4 at 0.0999 1.0000 0.5496; neighbours 6 Pr at 2.98–3.16 Å
Volume 518.2 Å³ per formula unit, formation energy -46.84 eV per formula unit

CaPr2Te4
Space group I-42d (No. 122), 28 atoms in the conventional cell
Cell: a = 9.419 Å, c = 9.539 Å
Ca ×4 at 0.5000 0.5000 0.5000; neighbours 8 Te at 3.15–3.42 Å, 8 Pr at 4.41–4.44 Å
Pr ×8 at 0.3753 0.7500 0.1250; neighbours 8 Te at 3.17–3.37 Å, 4 Ca at 4.41–4.44 Å, 4 Pr at 4.42 Å
Te ×16 at 0.0746 0.8220 0.3033; neighbours 2 Ca at 3.15–3.42 Å, 4 Pr at 3.17–3.37 Å
Volume 211.6 Å³ per formula unit, formation energy -12.27 eV per formula unit